Relaxed crystal structures (calculated, ±0.03 eV per atom)

NiMn2O3
Space group Immm (No. 71), 12 atoms in the conventional cell
Cell: a = 3.066 Å, b = 4.340 Å, c = 9.185 Å
Mn ×4 at 0.0000 0.0000 0.1658; neighbours 6 O at 2.16–2.23 Å
Ni ×2 at 0.0000 0.0000 0.5000; neighbours 6 O at 2.11–2.17 Å
O ×2 at 0.5000 0.0000 0.0000; neighbours 4 Mn at 2.16 Å, 2 Ni at 2.17 Å
O ×4 at 0.0000 0.5000 0.1578; neighbours 2 Ni at 2.11 Å, 4 Mn at 2.17–2.23 Å
Volume 61.1 Å³ per formula unit, formation energy -10.58 eV per formula unit

NiMn2O14
Space group P1 (No. 1), 17 atoms in the conventional cell
Cell: a = 5.623 Å, b = 6.490 Å, c = 7.168 Å, α = 112.32 °, β = 104.53 °, γ = 94.92 °
Mn ×1 at 0.5283 0.2865 0.6154; neighbours 5 O at 1.58–2.64 Å
Mn ×1 at 0.9577 0.6725 0.3592; neighbours 5 O at 1.58–2.67 Å
Ni ×1 at 0.6300 0.0955 0.1474; neighbours 6 O at 1.93–2.28 Å
O ×1 at 0.2381 0.2520 0.5939; neighbours 1 Mn at 1.59 Å
O ×1 at 0.5793 0.0964 0.4047; neighbours 1 Mn at 1.66 Å, 1 Ni at 1.93 Å
O ×1 at 0.6545 0.5375 0.6702; neighbours 1 Mn at 1.58 Å
O ×1 at 0.6853 0.2401 0.8406; neighbours 1 O at 1.33 Å, 1 Mn at 1.78 Å
O ×1 at 0.8734 0.8475 0.5423; neighbours 1 Mn at 1.58 Å
O ×1 at 0.2555 0.7086 0.4222; neighbours 1 Mn at 1.59 Å
O ×1 at 0.8174 0.4084 0.2702; neighbours 1 Mn at 1.63 Å, 1 Ni at 1.95 Å
O ×1 at 0.8541 0.7353 0.1333; neighbours 1 O at 1.35 Å, 1 Mn at 1.79 Å
O ×1 at 0.1929 0.7397 0.8538; neighbours 1 O at 1.21 Å
O ×1 at 0.2332 0.3510 0.0116; neighbours 1 O at 1.21 Å
O ×1 at 0.9214 0.9541 0.1669; neighbours 1 O at 1.35 Å, 1 Ni at 1.95 Å, 1 Mn at 2.67 Å
O ×1 at 0.2727 0.2394 0.1139; neighbours 1 O at 1.21 Å, 1 Ni at 2.28 Å
O ×1 at 0.3782 0.7759 0.0002; neighbours 1 O at 1.21 Å, 1 Ni at 2.12 Å
O ×1 at 0.5797 0.0553 0.8526; neighbours 1 O at 1.33 Å, 1 Ni at 1.97 Å, 1 Mn at 2.64 Å
Volume 229.4 Å³ per formula unit, formation energy -8.00 eV per formula unit

NiMn2O6
Space group Cmce (No. 64), 36 atoms in the conventional cell
Cell: a = 8.506 Å, b = 4.894 Å, c = 9.009 Å
Mn ×8 at 0.6665 0.0000 0.5000; neighbours 6 O at 1.90 Å
Ni ×4 at 0.5000 0.5000 0.5000; neighbours 6 O at 1.87 Å
O ×16 at 0.8352 0.6643 0.1059; neighbours 1 Ni at 1.88 Å, 2 Mn at 1.90 Å
O ×8 at 0.5000 0.1705 0.3944; neighbours 1 Ni at 1.87 Å, 2 Mn at 1.90 Å
Volume 93.8 Å³ per formula unit, formation energy -12.88 eV per formula unit

NiMn3O8
Space group R-3m (No. 166), 36 atoms in the conventional cell
Cell: a = 5.665 Å, c = 13.653 Å
Mn ×9 at 0.8333 0.1667 0.1667; neighbours 6 O at 1.90 Å
Ni ×3 at 0.6667 0.3333 0.3333; neighbours 6 O at 1.88 Å
O ×18 at 0.8515 0.7030 0.9134; neighbours 1 Ni at 1.88 Å, 2 Mn at 1.90 Å
O ×6 at 0.6667 0.3333 0.0953; neighbours 3 Mn at 1.90 Å
Volume 126.5 Å³ per formula unit, formation energy -18.04 eV per formula unit

NiMnO3
Space group C2/m (No. 12), 20 atoms in the conventional cell
Cell: a = 9.340 Å, b = 3.795 Å, c = 6.539 Å, β = 117.17 °
Mn ×4 at 0.8238 0.0000 0.4019; neighbours 6 O at 1.75–2.01 Å
Ni ×4 at 0.5242 0.0000 0.7985; neighbours 5 O at 1.94–2.14 Å
O ×4 at 0.6714 0.0000 0.5409; neighbours 3 Mn at 1.93–2.01 Å, 1 Ni at 2.14 Å
O ×4 at 0.9761 0.0000 0.2935; neighbours 2 Mn at 1.86–2.01 Å, 2 Ni at 1.99 Å
O ×4 at 0.8425 0.5000 0.8716; neighbours 1 Mn at 1.75 Å, 2 Ni at 1.94–1.96 Å
Volume 51.6 Å³ per formula unit, formation energy -7.42 eV per formula unit

Ni3MnO4
Space group Cmmm (No. 65), 16 atoms in the conventional cell
Cell: a = 5.966 Å, b = 8.452 Å, c = 2.995 Å
Mn ×2 at 0.5000 0.0000 0.5000; neighbours 6 O at 2.15 Å
Ni ×4 at 0.2500 0.2500 0.0000; neighbours 6 O at 2.11 Å
Ni ×2 at 0.5000 0.5000 0.5000; neighbours 6 O at 2.07 Å
O ×4 at 0.5000 0.2552 0.5000; neighbours 5 Ni at 2.07–2.11 Å, 1 Mn at 2.16 Å
O ×4 at 0.7596 0.0000 0.0000; neighbours 4 Ni at 2.07–2.11 Å, 2 Mn at 2.15 Å
Volume 75.5 Å³ per formula unit, formation energy -11.41 eV per formula unit

NiMn2O3
Space group P-3m1 (No. 164), 6 atoms in the conventional cell
Cell: a = 3.070 Å, c = 7.470 Å
Mn ×2 at 0.3333 0.6667 0.6733; neighbours 6 O at 2.19 Å
Ni ×1 at 0.0000 0.0000 0.0000; neighbours 6 O at 2.11 Å
O ×2 at 0.3333 0.6667 0.1540; neighbours 3 Ni at 2.11 Å, 3 Mn at 2.19 Å
O ×1 at 0.0000 0.0000 0.5000; neighbours 6 Mn at 2.19 Å
Volume 61.0 Å³ per formula unit, formation energy -10.60 eV per formula unit
Same arrangement of atoms: CaSm2S3, Mg2ZnO3, Y3GeS2, CeTh2S3

NiMn2O4
Space group I4_1/amd (No. 141), 28 atoms in the conventional cell, origin choice 2
Cell: a = 5.684 Å, c = 9.196 Å
Mn ×8 at 0.2500 0.2500 0.2500; neighbours 6 O at 1.93–2.24 Å
Ni ×4 at 0.5000 0.7500 0.3750; neighbours 4 O at 1.96 Å
O ×16 at 0.0000 0.0217 0.2571; neighbours 3 Mn at 1.93–2.24 Å, 1 Ni at 1.96 Å
Volume 74.3 Å³ per formula unit, formation energy -12.43 eV per formula unit
Same arrangement of atoms: CdMn2O4, CoMn2O4

* * *

Relaxed crystal structures (±0.03 eV/atom)

### Ni6MnO8
Space group Fm-3m (No. 225), 60 atoms in the conventional cell
Cell: a = 8.291 Å
Mn ×4 at 0.5000 0.5000 0.0000; neighbours 6 O at 1.90 Å
Ni ×24 at 0.2500 0.7500 0.5000; neighbours 6 O at 2.07 Å
O ×24 at 0.0000 0.5000 0.2710; neighbours 1 Mn at 1.90 Å, 4 Ni at 2.08 Å
O ×8 at 0.2500 0.7500 0.7500; neighbours 6 Ni at 2.07 Å
Volume 142.5 Å³ per formula unit, formation energy -1.378 eV/atom
Same arrangement of atoms: Ba6ZrO8, Na6MgCl8, Na6CdCl8, Mg6MnO8

### NiMnO2
Space group P4/mmm (No. 123), 4 atoms in the conventional cell
Cell: a = 3.038 Å, c = 4.293 Å
Mn ×1 at 0.0000 0.0000 0.5000; neighbours 6 O at 2.15 Å
Ni ×1 at 0.5000 0.5000 0.0000; neighbours 6 O at 2.15 Å
O ×1 at 0.0000 0.0000 0.0000; neighbours 2 Mn at 2.15 Å, 4 Ni at 2.15 Å
O ×1 at 0.5000 0.5000 0.5000; neighbours 2 Ni at 2.15 Å, 4 Mn at 2.15 Å
Volume 39.6 Å³ per formula unit, formation energy -1.605 eV/atom
Same arrangement of atoms: MnFeO2, AgInSe2, TiTaN2, LiHoS2

### Ni34Mn3O40
Space group I4/mmm (No. 139), 154 atoms in the conventional cell
Cell: a = 5.876 Å, c = 41.477 Å
Mn ×4 at 0.5000 0.5000 0.8999; neighbours 6 O at 1.89–1.97 Å
Mn ×2 at 0.0000 0.0000 0.0000; neighbours 6 O at 1.90 Å
Ni ×8 at 0.5000 0.0000 0.8004; neighbours 6 O at 2.08 Å
Ni ×4 at 0.5000 0.5000 0.2997; neighbours 6 O at 1.98–2.09 Å
Ni ×4 at 0.5000 0.5000 0.8005; neighbours 6 O at 2.06–2.15 Å
Ni ×16 at 0.7566 0.7566 0.8509; neighbours 6 O at 2.03–2.13 Å
Ni ×8 at 0.0000 0.5000 0.9003; neighbours 6 O at 2.06–2.09 Å
Ni ×16 at 0.2497 0.2497 0.9501; neighbours 6 O at 2.07–2.09 Å
Ni ×4 at 0.5000 0.0000 0.0000; neighbours 6 O at 2.07–2.09 Å
Ni ×8 at 0.2500 0.7500 0.2500; neighbours 6 O at 2.08 Å
O ×16 at 0.7480 0.2520 0.8003; neighbours 6 Ni at 2.06–2.10 Å
O ×4 at 0.0000 0.0000 0.8474; neighbours 5 Ni at 1.98–2.03 Å
O ×8 at 0.5000 0.0000 0.8506; neighbours 6 Ni at 2.06–2.08 Å
O ×4 at 0.5000 0.5000 0.8524; neighbours 1 Mn at 1.97 Å, 5 Ni at 2.13–2.15 Å
O ×16 at 0.2718 0.7282 0.9003; neighbours 1 Mn at 1.90 Å, 4 Ni at 2.06–2.09 Å
O ×4 at 0.5000 0.5000 0.9453; neighbours 1 Mn at 1.89 Å, 4 Ni at 2.09 Å
O ×8 at 0.0000 0.5000 0.9501; neighbours 6 Ni at 2.07 Å
O ×4 at 0.0000 0.0000 0.9542; neighbours 1 Mn at 1.90 Å, 4 Ni at 2.08 Å
O ×8 at 0.7712 0.2288 0.0000; neighbours 1 Mn at 1.90 Å, 4 Ni at 2.08 Å
O ×4 at 0.0000 0.0000 0.2503; neighbours 6 Ni at 2.07 Å
O ×4 at 0.5000 0.0000 0.2500; neighbours 6 Ni at 2.08 Å
Volume 716.2 Å³ per formula unit, formation energy -1.313 eV/atom

### NiMn2O4
Space group Imma (No. 74), 28 atoms in the conventional cell
Cell: a = 5.820 Å, b = 5.916 Å, c = 8.478 Å
Mn ×4 at 0.0000 0.2500 0.3831; neighbours 4 O at 1.98–2.04 Å
Mn ×4 at 0.7500 0.2500 0.7500; neighbours 6 O at 1.89–1.94 Å
Ni ×4 at 0.5000 0.0000 0.5000; neighbours 6 O at 2.02–2.10 Å
O ×8 at 0.2667 0.7500 0.4723; neighbours 2 Mn at 1.89–1.98 Å, 2 Ni at 2.02 Å
O ×8 at 0.0000 0.4663 0.7539; neighbours 3 Mn at 1.94–2.04 Å, 1 Ni at 2.10 Å
Volume 73.0 Å³ per formula unit, formation energy -1.814 eV/atom

### NiMnP2O9
Space group Pnma (No. 62), 52 atoms in the conventional cell
Cell: a = 13.492 Å, b = 6.027 Å, c = 7.430 Å
Mn ×4 at 0.8740 0.2500 0.3487; neighbours 6 O at 1.82–1.94 Å
Ni ×4 at 0.0000 0.0000 0.0000; neighbours 6 O at 1.84–1.93 Å
P ×4 at 0.9393 0.7500 0.3479; neighbours 4 O at 1.48–1.62 Å
P ×4 at 0.6911 0.2500 0.4157; neighbours 4 O at 1.53–1.56 Å
O ×8 at 0.3691 0.5370 0.5614; neighbours 1 P at 1.53 Å, 1 Ni at 1.84 Å
O ×4 at 0.4979 0.7500 0.3419; neighbours 1 P at 1.62 Å, 2 Ni at 1.91 Å
O ×4 at 0.9684 0.2500 0.1514; neighbours 2 Ni at 1.93 Å, 1 Mn at 1.94 Å
O ×4 at 0.7493 0.2500 0.2345; neighbours 1 P at 1.56 Å, 1 Mn at 1.88 Å
O ×8 at 0.3715 0.9475 0.1598; neighbours 1 P at 1.50 Å, 1 Mn at 1.82 Å
O ×4 at 0.2833 0.2500 0.9583; neighbours 1 P at 1.56 Å, 1 Mn at 1.88 Å
O ×4 at 0.4863 0.2500 0.9951; neighbours 1 P at 1.48 Å, 1 Mn at 1.91 Å
Volume 151.0 Å³ per formula unit, formation energy -1.789 eV/atom

### NiMnP2O8
Space group R3 (No. 146), 108 atoms in the conventional cell
Cell: a = 8.345 Å, c = 20.042 Å
Mn ×3 at 0.6667 0.3333 0.9759; neighbours 6 O at 1.81–1.90 Å
Mn ×3 at 0.6667 0.3333 0.1930; neighbours 6 O at 1.85–1.91 Å
Mn ×3 at 0.6667 0.3333 0.6922; neighbours 6 O at 1.84–1.93 Å
Ni ×3 at 0.6667 0.3333 0.3346; neighbours 6 O at 2.06–2.09 Å
Ni ×3 at 0.6667 0.3333 0.4722; neighbours 6 O at 1.95–2.05 Å
Ni ×3 at 0.6667 0.3333 0.8354; neighbours 6 O at 2.10–2.12 Å
P ×9 at 0.0419 0.3737 0.9157; neighbours 4 O at 1.47–1.57 Å
P ×9 at 0.9968 0.7099 0.7494; neighbours 4 O at 1.51–1.56 Å
O ×9 at 0.8599 0.3395 0.6458; neighbours 1 P at 1.53 Å, 1 Mn at 1.84 Å
O ×9 at 0.0281 0.1812 0.9242; neighbours 1 P at 1.56 Å, 1 Mn at 1.91 Å, 1 Ni at 2.09 Å
O ×9 at 0.1228 0.4688 0.8522; neighbours 1 P at 1.47 Å, 1 Ni at 1.95 Å
O ×9 at 0.8358 0.3292 0.9135; neighbours 1 P at 1.57 Å, 1 Mn at 1.90 Å, 1 Ni at 2.12 Å
O ×9 at 0.9945 0.8052 0.8141; neighbours 1 P at 1.53 Å, 1 Mn at 1.85 Å
O ×9 at 0.1714 0.7029 0.7369; neighbours 1 P at 1.51 Å, 2 Ni at 2.05 Å
O ×9 at 0.8282 0.5100 0.7578; neighbours 1 P at 1.56 Å, 1 Mn at 1.93 Å, 1 Ni at 2.10 Å
O ×9 at 0.8687 0.4964 0.0227; neighbours 1 P at 1.52 Å, 1 Mn at 1.81 Å
Volume 134.3 Å³ per formula unit, formation energy -2.095 eV/atom
Same arrangement of atoms: NiTiP2O8, CoFeP2O8, FeVP2O8, FeTiP2O8

### Ni3MnP4O16
Space group P1 (No. 1), 24 atoms in the conventional cell
Cell: a = 4.616 Å, b = 5.574 Å, c = 9.505 Å, α = 90.48 °, β = 90.27 °, γ = 90.02 °
Mn ×1 at 0.0550 0.5003 0.2720; neighbours 6 O at 1.85–1.96 Å
Ni ×1 at 0.9379 0.9997 0.7249; neighbours 6 O at 1.84–2.14 Å
Ni ×1 at 0.5598 0.9999 0.2319; neighbours 6 O at 1.91–2.13 Å
Ni ×1 at 0.4344 0.5011 0.7691; neighbours 6 O at 1.85–2.16 Å
P ×1 at 0.8833 0.5103 0.5889; neighbours 4 O at 1.52–1.56 Å
P ×1 at 0.6258 0.4979 0.0867; neighbours 4 O at 1.50–1.57 Å
P ×1 at 0.3855 0.9901 0.9069; neighbours 4 O at 1.49–1.58 Å
P ×1 at 0.1022 0.0025 0.4184; neighbours 4 O at 1.48–1.59 Å
O ×1 at 0.8216 0.5016 0.4300; neighbours 1 P at 1.54 Å, 1 Mn at 1.85 Å
O ×1 at 0.7299 0.7304 0.6569; neighbours 1 P at 1.55 Å, 2 Ni at 1.89–2.16 Å
O ×1 at 0.7211 0.3038 0.6644; neighbours 1 P at 1.56 Å, 2 Ni at 1.99–2.05 Å
O ×1 at 0.7821 0.0030 0.4022; neighbours 1 P at 1.48 Å, 1 Ni at 1.91 Å
O ×1 at 0.7118 0.9957 0.8834; neighbours 1 P at 1.52 Å, 1 Ni at 1.84 Å
O ×1 at 0.7930 0.7059 0.1648; neighbours 1 P at 1.57 Å, 1 Mn at 1.96 Å, 1 Ni at 2.06 Å
O ×1 at 0.7932 0.2917 0.1642; neighbours 1 P at 1.57 Å, 1 Mn at 1.96 Å, 1 Ni at 2.06 Å
O ×1 at 0.6730 0.4963 0.9303; neighbours 1 P at 1.50 Å, 1 Ni at 1.88 Å
O ×1 at 0.3314 0.9974 0.0613; neighbours 1 P at 1.49 Å, 1 Ni at 1.93 Å
O ×1 at 0.2210 0.1965 0.8289; neighbours 1 P at 1.57 Å, 2 Ni at 1.96–2.05 Å
O ×1 at 0.2287 0.7681 0.8357; neighbours 1 P at 1.58 Å, 2 Ni at 1.87–2.14 Å
O ×1 at 0.3054 0.4980 0.1191; neighbours 1 P at 1.51 Å, 1 Mn at 1.86 Å
O ×1 at 0.2095 0.5036 0.6076; neighbours 1 P at 1.52 Å, 1 Ni at 1.85 Å
O ×1 at 0.2527 0.2189 0.3399; neighbours 1 P at 1.59 Å, 1 Mn at 1.93 Å, 1 Ni at 2.13 Å
O ×1 at 0.2520 0.7836 0.3397; neighbours 1 P at 1.59 Å, 1 Mn at 1.93 Å, 1 Ni at 2.13 Å
O ×1 at 0.1898 0.0036 0.5729; neighbours 1 P at 1.52 Å, 1 Ni at 1.86 Å
Volume 244.6 Å³ per formula unit, formation energy -1.929 eV/atom

### NiMn3P4O16
Space group P1 (No. 1), 24 atoms in the conventional cell
Cell: a = 4.692 Å, b = 5.713 Å, c = 9.588 Å, α = 90.57 °, β = 90.31 °, γ = 90.05 °
Mn ×1 at 0.0737 0.5031 0.7244; neighbours 6 O at 1.87–2.31 Å
Mn ×1 at 0.4446 0.5000 0.2271; neighbours 6 O at 1.85–1.97 Å
Mn ×1 at 0.5685 0.9962 0.7813; neighbours 6 O at 1.86–2.28 Å
Ni ×1 at 0.9395 0.0006 0.2688; neighbours 6 O at 1.91–2.17 Å
P ×1 at 0.1118 0.0102 0.5910; neighbours 4 O at 1.49–1.56 Å
P ×1 at 0.3996 0.9969 0.0876; neighbours 4 O at 1.49–1.58 Å
P ×1 at 0.6151 0.4892 0.9132; neighbours 4 O at 1.52–1.55 Å
P ×1 at 0.8760 0.5032 0.4072; neighbours 4 O at 1.51–1.57 Å
O ×1 at 0.1621 0.0010 0.4379; neighbours 1 P at 1.49 Å, 1 Ni at 1.92 Å
O ×1 at 0.2707 0.8098 0.6693; neighbours 1 P at 1.56 Å, 2 Mn at 2.05 Å
O ×1 at 0.2585 0.2273 0.6611; neighbours 1 P at 1.56 Å, 2 Mn at 1.89–2.28 Å
O ×1 at 0.1921 0.5018 0.3767; neighbours 1 P at 1.51 Å, 1 Mn at 1.86 Å
O ×1 at 0.2962 0.4974 0.8870; neighbours 1 P at 1.52 Å, 1 Mn at 1.87 Å
O ×1 at 0.2525 0.7844 0.1635; neighbours 1 P at 1.58 Å, 1 Mn at 1.96 Å, 1 Ni at 2.17 Å
O ×1 at 0.2533 0.2130 0.1629; neighbours 1 P at 1.58 Å, 1 Mn at 1.96 Å, 1 Ni at 2.17 Å
O ×1 at 0.3173 0.9932 0.9334; neighbours 1 P at 1.53 Å, 1 Mn at 1.88 Å
O ×1 at 0.6726 0.4997 0.0706; neighbours 1 P at 1.53 Å, 1 Mn at 1.85 Å
O ×1 at 0.7593 0.2732 0.8471; neighbours 1 P at 1.54 Å, 2 Mn at 1.92–2.31 Å
O ×1 at 0.7725 0.6891 0.8377; neighbours 1 P at 1.55 Å, 2 Mn at 2.07 Å
O ×1 at 0.7156 0.9973 0.1018; neighbours 1 P at 1.49 Å, 1 Ni at 1.91 Å
O ×1 at 0.7942 0.0030 0.6225; neighbours 1 P at 1.52 Å, 1 Mn at 1.86 Å
O ×1 at 0.7099 0.2989 0.3323; neighbours 1 P at 1.57 Å, 1 Mn at 1.97 Å, 1 Ni at 2.10 Å
O ×1 at 0.7100 0.7044 0.3322; neighbours 1 P at 1.57 Å, 1 Mn at 1.97 Å, 1 Ni at 2.10 Å
O ×1 at 0.8343 0.5071 0.5632; neighbours 1 P at 1.51 Å, 1 Mn at 1.91 Å
Volume 257.0 Å³ per formula unit, formation energy -2.209 eV/atom